Crystal structures (calculated, from a machine-learned potential, ±0.03 eV/atom)

NaTi3O6
Space group P2_1/c (No. 14), 80 atoms in the conventional cell
Cell: a = 8.838 Å, b = 10.662 Å, c = 10.866 Å, β = 122.75 °
Na ×4 at 0.9297 0.1533 0.7426; neighbours 8 O at 2.29–2.71 Å
Na ×4 at 0.5655 0.1535 0.7419; neighbours 8 O at 2.31–2.68 Å
Ti ×4 at 0.4740 0.8926 0.5846; neighbours 6 O at 1.97–2.07 Å
Ti ×4 at 0.7972 0.8973 0.5758; neighbours 6 O at 1.93–2.00 Å
Ti ×4 at 0.1454 0.9024 0.5922; neighbours 6 O at 1.92–2.04 Å
Ti ×4 at 0.4480 0.3901 0.5532; neighbours 6 O at 1.90–2.07 Å
Ti ×4 at 0.8011 0.3894 0.5621; neighbours 6 O at 1.92–2.05 Å, 1 Ti at 2.84 Å
Ti ×4 at 0.1255 0.3807 0.5676; neighbours 6 O at 1.97–2.08 Å, 1 Ti at 2.84 Å
O ×4 at 0.6782 0.5208 0.8850; neighbours 3 Ti at 1.92–2.07 Å, 1 Na at 2.31 Å
O ×4 at 0.0114 0.5161 0.8904; neighbours 3 Ti at 1.93–2.04 Å, 1 Na at 2.31 Å
O ×4 at 0.3353 0.5212 0.8879; neighbours 3 Ti at 1.94–2.07 Å, 2 Na at 2.43–2.47 Å
O ×4 at 0.4632 0.5728 0.5721; neighbours 3 Ti at 1.94–2.01 Å, 1 Na at 2.33 Å
O ×4 at 0.7995 0.5709 0.5780; neighbours 3 Ti at 1.90–2.08 Å, 1 Na at 2.29 Å
O ×4 at 0.1396 0.5683 0.5796; neighbours 3 Ti at 1.93–2.07 Å, 2 Na at 2.43–2.49 Å
O ×4 at 0.6020 0.8548 0.7951; neighbours 3 Ti at 1.96–2.05 Å, 1 Na at 2.51 Å
O ×4 at 0.9519 0.8554 0.7893; neighbours 3 Ti at 1.92–2.03 Å, 1 Na at 2.50 Å
O ×4 at 0.2819 0.8531 0.7976; neighbours 3 Ti at 1.95–2.07 Å, 2 Na at 2.68–2.71 Å
O ×4 at 0.7437 0.2813 0.9754; neighbours 3 Ti at 1.99–2.04 Å, 2 Na at 2.54 Å
O ×4 at 0.0605 0.2836 0.9682; neighbours 3 Ti at 1.97–2.01 Å, 1 Na at 2.49 Å
O ×4 at 0.3993 0.2827 0.9842; neighbours 3 Ti at 1.93–2.02 Å, 1 Na at 2.45 Å
Volume 107.6 Å³ per formula unit, formation energy −3.084 eV/atom

---

Na9Ti20O40
Space group I-4 (No. 82), 138 atoms in the conventional cell
Cell: a = 13.580 Å, c = 8.587 Å
Na ×8 at 0.8016 0.9010 0.7482; neighbours 4 O at 2.12–2.15 Å
Na ×8 at 0.7005 0.1007 1.0000; neighbours 4 O at 2.13 Å
Na ×2 at 0.5000 0.0000 0.2500; neighbours 4 O at 2.13 Å
Ti ×8 at 0.4510 0.5981 0.3687; neighbours 6 O at 1.96–2.04 Å
Ti ×8 at 0.3509 0.3025 0.8764; neighbours 6 O at 1.99–2.04 Å
Ti ×8 at 0.7529 0.0004 0.3767; neighbours 6 O at 1.98–2.04 Å
Ti ×8 at 0.7006 0.8513 0.1244; neighbours 6 O at 2.00 Å
Ti ×8 at 0.5995 0.0517 0.6243; neighbours 6 O at 1.99–2.02 Å
O ×8 at 0.0856 0.0426 0.8946; neighbours 3 Ti at 1.99–2.04 Å, 1 Na at 2.12 Å
O ×8 at 0.3437 0.3156 0.6442; neighbours 3 Ti at 2.00 Å, 1 Na at 2.13 Å
O ×8 at 0.8869 0.9437 0.3584; neighbours 3 Ti at 1.96–1.99 Å
O ×8 at 0.3584 0.7850 0.1428; neighbours 3 Ti at 2.00 Å, 1 Na at 2.13 Å
O ×8 at 0.7584 0.9863 0.1439; neighbours 3 Ti at 2.00 Å, 1 Na at 2.14 Å
O ×8 at 0.7418 0.0152 0.6072; neighbours 3 Ti at 2.00 Å, 1 Na at 2.13 Å
O ×8 at 0.6441 0.7156 0.1072; neighbours 3 Ti at 2.00 Å, 1 Na at 2.13 Å
O ×8 at 0.6863 0.8428 0.8928; neighbours 3 Ti at 1.99–2.04 Å, 1 Na at 2.15 Å
O ×8 at 0.6145 0.0581 0.3934; neighbours 3 Ti at 1.99–2.04 Å, 1 Na at 2.13 Å
O ×8 at 0.5851 0.0431 0.8571; neighbours 3 Ti at 2.00–2.02 Å, 1 Na at 2.14 Å
Volume 791.8 Å³ per formula unit, formation energy −2.978 eV/atom